Mixtures of solids and their lowest-energy products at 0 K (calculated)

8 Rh2S3 + 24 Co = 13 Rh + 3 Co8RhS8   -99 ± 30 kcal/mol
2 RuCl3 + 3 Be = 2 Ru + 3 BeCl2   -236 ± 5 kcal/mol
CeF4 + TcF4: no products of lower energy found
3 Sm2Te3 + Pb = PbTe + 2 Sm3Te4   -5 ± 14 kcal/mol
BaF2 + MoF6: no products of lower energy found
CsCl + 2 YCl3 = CsY2Cl7   -19 ± 1.7 kcal/mol
LuF3 + 3 Li = Lu + 3 LiF   -42 ± 3 kcal/mol
Co2S3 + Na2S: no products of lower energy found
CaSe + Pm2Se3: no products of lower energy found
Sc2Se3 + Bi2Se3: no products of lower energy found

Rh–S compounds (±3 kJ/mol per atom of the compound)

compound  S per Rh  formation energy per Rh (kJ/mol)  formation energy per S (kJ/mol)
Rh3S4     1.33      -125                              -94
Rh2S3     1.50      -140                              -94

2 Rh3S4 + S → 3 Rh2S3: -95 ± 50 kJ/mol, or -95 per S

Median bond lengths in relaxed crystals

| bond | neighbours | average length, median (Å) | average length, middle 80% (Å) | crystals | example |
| --- | --- | --- | --- | --- | --- |
| Rh–S | 2 | 2.29 | 2.28–2.31 | 6 | PbInRh3S2 |
| Rh–S | 4 | 2.31 | 2.30–2.33 | 5 | RhS |
| Rh–S | 6 | 2.36 | 2.34–2.40 | 24 | CuFeRh4S8 |